# Relaxed crystal structures (calculated, ±0.7 kcal/mol per atom)

### Li5Co2O6
Space group P1 (No. 1), 13 atoms in the conventional cell
Cell: a = 5.258 Å, b = 5.395 Å, c = 5.463 Å, α = 89.49 °, β = 61.62 °, γ = 89.17 °
Li ×1 at 0.4537 0.1633 0.2020; neighbours 4 O at 1.86–2.09 Å
Li ×1 at 0.1597 0.1370 0.8358; neighbours 4 O at 1.92–1.98 Å
Li ×1 at 0.3719 0.5905 0.8980; neighbours 4 O at 1.97–2.21 Å
Li ×1 at 0.7960 0.8156 0.2014; neighbours 4 O at 1.87–2.01 Å
Li ×1 at 0.6995 0.9038 0.8127; neighbours 4 O at 1.90–2.19 Å
Co ×1 at 0.8041 0.3264 0.5031; neighbours 4 O at 1.74–1.87 Å
Co ×1 at 0.1696 0.6620 0.4944; neighbours 4 O at 1.76–1.98 Å
O ×1 at 0.8214 0.1872 0.2084; neighbours 1 Co at 1.74 Å, 3 Li at 1.96–2.01 Å
O ×1 at 0.5150 0.2302 0.8276; neighbours 1 Co at 1.78 Å, 4 Li at 1.92–2.05 Å
O ×1 at 0.1499 0.3041 0.5157; neighbours 2 Co at 1.85–1.93 Å, 2 Li at 1.86–1.98 Å
O ×1 at 0.7822 0.6724 0.5198; neighbours 3 Li at 1.87–2.21 Å, 2 Co at 1.87–1.98 Å
O ×1 at 0.4368 0.7784 0.1705; neighbours 1 Co at 1.77 Å, 4 Li at 1.90–2.09 Å
O ×1 at 0.0968 0.7847 0.8191; neighbours 1 Co at 1.76 Å, 4 Li at 1.94–2.19 Å
Volume 136.3 Å³ per formula unit, formation energy -497 kcal/mol

### Li20Co21O40
Space group I-4 (No. 82), 162 atoms in the conventional cell
Cell: a = 12.685 Å, c = 8.001 Å
Li ×8 at 0.0497 0.4026 0.8720; neighbours 6 O at 2.06–2.12 Å
Li ×8 at 0.1532 0.6910 0.3780; neighbours 6 O at 2.00–2.18 Å
Li ×8 at 0.2924 0.6499 0.6158; neighbours 6 O at 2.01–2.18 Å
Li ×8 at 0.2442 0.5033 0.3859; neighbours 6 O at 2.01–2.17 Å
Li ×8 at 0.4300 0.6404 0.8274; neighbours 3 O at 1.84 Å
Co ×8 at 0.0508 0.4011 0.3750; neighbours 6 O at 1.91–1.93 Å
Co ×8 at 0.6487 0.2005 0.3747; neighbours 6 O at 1.91–1.93 Å
Co ×8 at 0.2984 0.6510 0.1247; neighbours 6 O at 1.92 Å
Co ×8 at 0.2482 0.5009 0.8755; neighbours 6 O at 1.92 Å
Co ×8 at 0.4501 0.6002 0.3753; neighbours 6 O at 1.91–1.93 Å
Co ×2 at 0.5000 0.5000 0.0000; neighbours 4 O at 1.90 Å
O ×8 at 0.9086 0.4536 0.3654; neighbours 3 Co at 1.92 Å, 3 Li at 2.00–2.10 Å
O ×8 at 0.1070 0.5549 0.8850; neighbours 3 Co at 1.92 Å, 3 Li at 2.06 Å
O ×8 at 0.1526 0.6931 0.1157; neighbours 3 Co at 1.93 Å, 3 Li at 2.08–2.11 Å
O ×8 at 0.1474 0.2106 0.6156; neighbours 3 Li at 1.84–2.18 Å, 3 Co at 1.91–1.93 Å
O ×8 at 0.2434 0.5093 0.1159; neighbours 3 Li at 1.84–2.17 Å, 3 Co at 1.91–1.93 Å
O ×8 at 0.3082 0.6538 0.3647; neighbours 3 Co at 1.92 Å, 3 Li at 2.02–2.08 Å
O ×8 at 0.2541 0.4928 0.6357; neighbours 3 Co at 1.92 Å, 3 Li at 2.01–2.12 Å
O ×8 at 0.2077 0.3547 0.8659; neighbours 3 Co at 1.93 Å, 3 Li at 2.01–2.10 Å
O ×8 at 0.4451 0.6103 0.1352; neighbours 4 Co at 1.90–1.93 Å
O ×8 at 0.4540 0.5922 0.6134; neighbours 3 Li at 1.84–2.18 Å, 3 Co at 1.91–1.93 Å
Volume 643.7 Å³ per formula unit, formation energy -3178 kcal/mol

### Li9Co7O16
Space group P-1 (No. 2), 32 atoms in the conventional cell
Cell: a = 4.909 Å, b = 5.602 Å, c = 10.087 Å, α = 106.12 °, β = 94.37 °, γ = 106.66 °
Li ×2 at 0.4959 0.4283 0.1217; neighbours 6 O at 1.97–2.13 Å
Li ×2 at 0.4998 0.0572 0.8806; neighbours 6 O at 2.05–2.13 Å
Li ×2 at 0.4975 0.1882 0.6258; neighbours 6 O at 2.07–2.09 Å
Li ×2 at 0.5002 0.6871 0.6258; neighbours 6 O at 1.96–2.09 Å
Li ×1 at 0.0000 0.0000 0.0000; neighbours 6 O at 1.99–2.02 Å
Co ×2 at 0.0020 0.3726 0.2480; neighbours 6 O at 1.88–1.93 Å
Co ×1 at 0.0000 0.5000 0.0000; neighbours 6 O at 1.87–1.91 Å
Co ×2 at 0.9997 0.2497 0.4996; neighbours 6 O at 1.90–1.91 Å
Co ×2 at 0.0025 0.8762 0.2474; neighbours 6 O at 1.86–1.93 Å
O ×2 at 0.7847 0.6048 0.3161; neighbours 3 Co at 1.90–1.93 Å, 3 Li at 2.07–2.13 Å
O ×2 at 0.7760 0.2423 0.0684; neighbours 2 Co at 1.88 Å, 4 Li at 1.97–2.05 Å
O ×2 at 0.7791 0.7135 0.0699; neighbours 2 Co at 1.86 Å, 4 Li at 2.00–2.13 Å
O ×2 at 0.7778 0.3526 0.8161; neighbours 3 Co at 1.91 Å, 3 Li at 2.08–2.11 Å
O ×2 at 0.7710 0.8452 0.8040; neighbours 2 Co at 1.87 Å, 4 Li at 1.96–2.08 Å
O ×2 at 0.7804 0.4762 0.5645; neighbours 3 Co at 1.90–1.93 Å, 3 Li at 2.08 Å
O ×2 at 0.7803 0.9781 0.5647; neighbours 3 Co at 1.90–1.93 Å, 3 Li at 2.07 Å
O ×2 at 0.7820 0.1014 0.3137; neighbours 3 Co at 1.91 Å, 3 Li at 2.07–2.11 Å
Volume 251.6 Å³ per formula unit, formation energy -1289 kcal/mol

* * *

Li21Co4O16
Space group Pc (No. 7), 82 atoms in the conventional cell
Cell: a = 8.920 Å, b = 9.222 Å, c = 9.249 Å, β = 90.18 °
Li ×2; neighbours 4 O at 1.95–2.02 Å
Li ×2; neighbours 4 O at 1.95–2.09 Å
Li ×2; neighbours 4 O at 1.91–2.12 Å
Li ×2; neighbours 4 O at 1.95–2.01 Å
Li ×2; neighbours 4 O at 1.86–2.11 Å
Li ×2; neighbours 4 O at 1.90–2.15 Å
Li ×2; neighbours 4 O at 1.89–2.09 Å
Li ×2; neighbours 4 O at 1.89–1.97 Å
Li ×2; neighbours 4 O at 1.88–2.16 Å
Li ×2; neighbours 4 O at 1.87–2.01 Å
Li ×2; neighbours 4 O at 1.92–2.02 Å
Li ×2; neighbours 4 O at 1.94–1.98 Å
Li ×2; neighbours 4 O at 1.93–1.97 Å
Li ×2; neighbours 4 O at 1.89–2.00 Å
Li ×2; neighbours 4 O at 1.88–2.24 Å
Li ×2; neighbours 4 O at 1.97–2.08 Å
Li ×2; neighbours 4 O at 1.85–2.07 Å
Li ×2; neighbours 4 O at 1.91–2.04 Å
Li ×2; neighbours 4 O at 1.90–2.08 Å
Li ×2; neighbours 4 O at 1.99–2.03 Å
Li ×2; neighbours 4 O at 1.91–2.24 Å
Co ×2; neighbours 4 O at 1.81–1.94 Å
Co ×2; neighbours 4 O at 1.85–1.90 Å
Co ×2; neighbours 4 O at 1.93–2.02 Å
Co ×2; neighbours 4 O at 1.78–1.97 Å
O ×2; neighbours 1 Co at 1.84 Å, 5 Li at 1.91–2.12 Å
O ×2; neighbours 1 Co at 1.81 Å, 4 Li at 1.90–2.00 Å
O ×2; neighbours 5 Li at 1.86–2.04 Å, 1 Co at 1.91 Å
O ×2; neighbours 5 Li at 1.90–2.01 Å, 1 Co at 1.94 Å
O ×2; neighbours 1 Co at 1.89 Å, 5 Li at 1.94–2.09 Å
O ×2; neighbours 5 Li at 1.88–2.03 Å, 1 Co at 1.90 Å
O ×2; neighbours 1 Co at 1.86 Å, 6 Li at 1.97–2.15 Å
O ×2; neighbours 1 Co at 1.85 Å, 6 Li at 1.96–2.24 Å
O ×2; neighbours 6 Li at 1.87–2.06 Å, 1 Co at 1.93 Å
O ×2; neighbours 6 Li at 1.89–2.13 Å, 1 Co at 1.95 Å
O ×2; neighbours 6 Li at 1.93–2.05 Å, 1 Co at 2.02 Å
O ×2; neighbours 6 Li at 1.94–2.24 Å, 1 Co at 1.97 Å
O ×2; neighbours 5 Li at 1.85–2.00 Å, 1 Co at 1.96 Å
O ×2; neighbours 5 Li at 1.89–1.99 Å, 1 Co at 1.93 Å
O ×2; neighbours 1 Co at 1.83 Å, 5 Li at 1.91–2.07 Å
O ×2; neighbours 1 Co at 1.78 Å, 4 Li at 1.95–2.04 Å
Volume 380.4 Å³ per formula unit, formation energy -1772 kcal/mol

---

Li9Co7O16
Space group P-1 (No. 2), 32 atoms in the conventional cell
Cell: a = 4.848 Å, b = 6.308 Å, c = 8.441 Å, α = 97.76 °, β = 95.61 °, γ = 97.34 °
Li ×2; neighbours 6 O at 1.97–2.17 Å
Li ×2; neighbours 6 O at 1.97–2.09 Å
Li ×2; neighbours 6 O at 2.01–2.10 Å
Li ×2; neighbours 6 O at 2.06–2.12 Å
Li ×1; neighbours 6 O at 2.01–2.03 Å
Co ×2; neighbours 6 O at 1.85–1.92 Å
Co ×1; neighbours 6 O at 1.91 Å
Co ×2; neighbours 6 O at 1.87–1.93 Å
Co ×2; neighbours 6 O at 1.90 Å
O ×2; neighbours 2 Co at 1.85–1.89 Å, 4 Li at 1.97–2.07 Å
O ×2; neighbours 3 Co at 1.90–1.92 Å, 3 Li at 2.07–2.11 Å
O ×2; neighbours 3 Co at 1.90 Å, 3 Li at 2.08–2.17 Å
O ×2; neighbours 2 Co at 1.85–1.87 Å, 4 Li at 2.01–2.09 Å
O ×2; neighbours 3 Co at 1.91–1.92 Å, 3 Li at 2.06–2.09 Å
O ×2; neighbours 3 Co at 1.91–1.93 Å, 3 Li at 2.05–2.08 Å
O ×2; neighbours 2 Co at 1.88–1.90 Å, 4 Li at 1.97–2.06 Å
O ×2; neighbours 3 Co at 1.90 Å, 3 Li at 2.09–2.14 Å
Volume 251.9 Å³ per formula unit, formation energy -1290 kcal/mol

---

Li3Co2O5
Space group P-1 (No. 2), 20 atoms in the conventional cell
Cell: a = 4.845 Å, b = 4.920 Å, c = 7.400 Å, α = 83.86 °, β = 71.05 °, γ = 70.84 °
Li ×1; neighbours 6 O at 1.96–2.12 Å
Li ×2; neighbours 6 O at 2.06–2.14 Å
Li ×2; neighbours 6 O at 1.97–2.10 Å
Li ×1; neighbours 6 O at 2.01–2.03 Å
Co ×2; neighbours 6 O at 1.85–1.92 Å
Co ×2; neighbours 6 O at 1.86–1.93 Å
O ×2; neighbours 2 Co at 1.86 Å, 4 Li at 1.98–2.14 Å
O ×2; neighbours 2 Co at 1.85–1.89 Å, 4 Li at 1.96–2.07 Å
O ×2; neighbours 2 Co at 1.87–1.89 Å, 4 Li at 1.97–2.10 Å
O ×2; neighbours 3 Co at 1.90–1.93 Å, 3 Li at 2.08–2.10 Å
O ×2; neighbours 3 Co at 1.90–1.93 Å, 3 Li at 2.09–2.11 Å
Volume 78.8 Å³ per formula unit, formation energy -400 kcal/mol

---

Li5CoO4
Space group Pbca (No. 61), 80 atoms in the conventional cell
Cell: a = 5.007 Å, b = 15.988 Å, c = 9.399 Å
Li ×8; neighbours 4 O at 1.81–2.13 Å
Li ×8; neighbours 5 O at 2.03–2.21 Å
Li ×8; neighbours 4 O at 1.95–2.15 Å
Li ×8; neighbours 4 O at 1.92–2.15 Å
Li ×8; neighbours 3 O at 1.86–1.87 Å
Co ×8; neighbours 4 O at 1.80–1.93 Å
O ×8; neighbours 1 Co at 1.80 Å, 5 Li at 1.81–2.18 Å
O ×8; neighbours 5 Li at 1.86–2.06 Å, 1 Co at 1.92 Å
O ×8; neighbours 1 Co at 1.81 Å, 4 Li at 1.86–2.13 Å
O ×8; neighbours 1 Co at 1.93 Å, 6 Li at 1.97–2.21 Å
Volume 94.0 Å³ per formula unit, formation energy -423 kcal/mol